# Relaxed crystal structure (computed, from a machine-learned potential, ±0.03 eV/atom)

Ba10P6SO24
Space group P-3 (No. 147), 41 atoms in the conventional cell
Cell: a = 10.196 Å, c = 7.611 Å
Ba ×6 at 0.9837 0.7404 0.7405
Ba ×2 at 0.6667 0.3333 0.4799
Ba ×2 at 0.6667 0.3333 0.9799
P ×6 at 0.3691 0.9693 0.7520
S ×1 at 0.0000 0.0000 0.5000
O ×6 at 0.4779 0.1414 0.7362
O ×6 at 0.0966 0.3767 0.5803
O ×6 at 0.0630 0.3174 0.9011
O ×6 at 0.1123 0.5720 0.7872
Volume 685.2 Å³ per formula unit, formation energy -3.230 eV/atom